Relaxed crystal structure (calculated, ±0.03 eV per atom)

### Cr3Nb5Se20
Space group Pm (No. 6), 28 atoms in the conventional cell
Cell: a = 10.362 Å, b = 3.493 Å, c = 16.686 Å, β = 98.15 °
Nb ×1 at 0.2710 0.0000 0.6336; neighbours 8 Se at 2.64–2.75 Å
Nb ×1 at 0.7666 0.0000 0.1350; neighbours 8 Se at 2.63–2.72 Å
Nb ×1 at 0.2233 0.5000 0.8653; neighbours 8 Se at 2.63–2.75 Å
Nb ×1 at 0.7322 0.5000 0.3656; neighbours 8 Se at 2.63–2.72 Å
Nb ×1 at 0.6312 0.5000 0.7195; neighbours 6 Se at 2.44–2.74 Å
Cr ×1 at 0.1084 0.5000 0.2144; neighbours 6 Se at 2.47–2.53 Å
Cr ×1 at 0.8878 0.0000 0.7828; neighbours 6 Se at 2.49–2.55 Å
Cr ×1 at 0.3905 0.0000 0.2860; neighbours 6 Se at 2.47–2.53 Å
Se ×1 at 0.2733 0.5000 0.5128; neighbours 1 Se at 2.34 Å, 2 Nb at 2.67 Å
Se ×1 at 0.7640 0.5000 0.0162; neighbours 1 Se at 2.35 Å, 2 Nb at 2.64 Å
Se ×1 at 0.2226 0.0000 0.9860; neighbours 1 Se at 2.34 Å, 2 Nb at 2.67 Å
Se ×1 at 0.7358 0.0000 0.4846; neighbours 1 Se at 2.35 Å, 2 Nb at 2.64 Å
Se ×1 at 0.3749 0.5000 0.7428; neighbours 4 Nb at 2.64–2.75 Å
Se ×1 at 0.8754 0.5000 0.2413; neighbours 1 Cr at 2.52 Å, 3 Nb at 2.63–2.72 Å
Se ×1 at 0.1199 0.0000 0.7566; neighbours 1 Cr at 2.51 Å, 3 Nb at 2.63–2.75 Å
Se ×1 at 0.6234 0.0000 0.2592; neighbours 1 Cr at 2.52 Å, 3 Nb at 2.63–2.71 Å
Se ×1 at 0.0882 0.5000 0.5780; neighbours 1 Se at 2.34 Å, 2 Nb at 2.65 Å
Se ×1 at 0.5793 0.5000 0.0832; neighbours 1 Se at 2.35 Å, 2 Nb at 2.66 Å
Se ×1 at 0.4071 0.0000 0.9197; neighbours 1 Se at 2.34 Å, 2 Nb at 2.65 Å
Se ×1 at 0.9196 0.0000 0.4167; neighbours 1 Se at 2.35 Å, 2 Nb at 2.66 Å
Se ×1 at 0.5267 0.0000 0.6123; neighbours 3 Nb at 2.62–2.72 Å
Se ×1 at 0.0214 0.0000 0.1113; neighbours 2 Cr at 2.53 Å, 1 Nb at 2.72 Å
Se ×1 at 0.9675 0.5000 0.8841; neighbours 2 Cr at 2.49 Å, 1 Nb at 2.71 Å
Se ×1 at 0.4777 0.5000 0.3892; neighbours 2 Cr at 2.53 Å, 1 Nb at 2.72 Å
Se ×1 at 0.6705 0.0000 0.8331; neighbours 1 Cr at 2.51 Å, 2 Nb at 2.57 Å
Se ×1 at 0.1669 0.0000 0.3210; neighbours 3 Cr at 2.47–2.51 Å
Se ×1 at 0.8425 0.5000 0.6706; neighbours 1 Nb at 2.44 Å, 2 Cr at 2.55 Å
Se ×1 at 0.3319 0.5000 0.1794; neighbours 3 Cr at 2.47–2.51 Å
Volume 597.9 Å³ per formula unit, formation energy -20.80 eV per formula unit

---

Relaxed crystal structure (±3 kJ/mol per atom)

CrNbSe5
Space group P2_1/m (No. 11), 14 atoms in the conventional cell
Cell: a = 9.123 Å, b = 3.496 Å, c = 10.316 Å, β = 116.10 °
Nb ×2 at 0.5977 0.2500 0.8633; neighbours 8 Se at 2.63–2.73 Å
Cr ×2 at 0.1757 0.7500 0.6044; neighbours 6 Se at 2.46–2.52 Å
Se ×2 at 0.6171 0.2500 0.1347; neighbours 1 Cr at 2.52 Å, 3 Nb at 2.63–2.73 Å
Se ×2 at 0.9890 0.7500 0.3452; neighbours 3 Cr at 2.46–2.50 Å
Se ×2 at 0.1647 0.2500 0.0015; neighbours 1 Se at 2.36 Å, 2 Nb at 2.65 Å
Se ×2 at 0.7199 0.7500 0.7443; neighbours 1 Se at 2.36 Å, 2 Nb at 2.65 Å
Se ×2 at 0.6355 0.7500 0.4141; neighbours 2 Cr at 2.52 Å, 1 Nb at 2.71 Å
Volume 147.7 Å³ per formula unit, formation energy -480 kJ/mol